Relaxed crystal structures (calculated, machine-learned potential, ±0.7 kcal/mol per atom)

### N2S5O2F
Space group C2/c (No. 15), 80 atoms in the conventional cell
Cell: a = 11.954 Å, b = 10.438 Å, c = 11.793 Å, β = 104.68 °
S ×8 at 0.2389 0.3549 0.8106; neighbours 2 O at 1.43 Å, 1 F at 1.67 Å, 1 S at 1.92 Å
S ×8 at 0.0180 0.2913 0.9677; neighbours 2 N at 1.57 Å
S ×8 at 0.3615 0.6232 0.0191; neighbours 1 N at 1.61 Å, 1 S at 2.16 Å
S ×8 at 0.7124 0.6765 0.8332; neighbours 1 S at 1.92 Å
S ×8 at 0.8725 0.3010 0.1149; neighbours 1 N at 1.61 Å, 1 S at 2.16 Å
N ×8 at 0.9698 0.3657 0.0610; neighbours 2 S at 1.57–1.61 Å
N ×8 at 0.9559 0.1580 0.9481; neighbours 2 S at 1.57–1.61 Å
O ×8 at 0.1533 0.4414 0.8320; neighbours 1 S at 1.43 Å
O ×8 at 0.3572 0.3961 0.8470; neighbours 1 S at 1.44 Å
F ×8 at 0.2153 0.3675 0.6657; neighbours 1 S at 1.67 Å
Volume 177.9 Å³ per formula unit, formation energy -50 kcal/mol

### N2S5O8F4
Space group P2_1/c (No. 14), 76 atoms in the conventional cell
Cell: a = 12.462 Å, b = 6.557 Å, c = 13.285 Å, β = 91.97 °
S ×4 at 0.6374 0.8794 0.2081; neighbours 2 O at 1.40 Å, 1 F at 1.55 Å, 1 N at 1.69 Å
S ×4 at 0.3550 0.6853 0.0026; neighbours 2 O at 1.40 Å, 1 F at 1.54 Å, 1 N at 1.69 Å
S ×4 at 0.8678 0.6710 0.7011; neighbours 2 O at 1.40 Å, 1 F at 1.53 Å, 1 N at 1.69 Å
S ×4 at 0.1258 0.7507 0.5117; neighbours 2 O at 1.40 Å, 1 F at 1.54 Å, 1 N at 1.67 Å
S ×4 at 0.7745 0.2600 0.6841; neighbours 2 N at 1.69 Å
N ×4 at 0.2353 0.7294 0.9426; neighbours 3 S at 1.67–1.70 Å
N ×4 at 0.2398 0.4851 0.3007; neighbours 3 S at 1.69 Å
O ×4 at 0.8513 0.3413 0.8940; neighbours 1 S at 1.41 Å
O ×4 at 0.8465 0.8366 0.6359; neighbours 1 S at 1.41 Å
O ×4 at 0.3644 0.8123 0.0876; neighbours 1 S at 1.41 Å
O ×4 at 0.3479 0.1813 0.2537; neighbours 1 S at 1.40 Å
O ×4 at 0.0348 0.7949 0.4509; neighbours 1 S at 1.40 Å
O ×4 at 0.0403 0.4518 0.3046; neighbours 1 S at 1.40 Å
O ×4 at 0.4320 0.8293 0.4283; neighbours 1 S at 1.40 Å
O ×4 at 0.5685 0.4737 0.7467; neighbours 1 S at 1.40 Å
F ×4 at 0.3331 0.4676 0.0401; neighbours 1 S at 1.54 Å
F ×4 at 0.8625 0.7485 0.3087; neighbours 1 S at 1.53 Å
F ×4 at 0.1276 0.5176 0.5282; neighbours 1 S at 1.54 Å
F ×4 at 0.6092 0.8591 0.0943; neighbours 1 S at 1.55 Å
Volume 271.2 Å³ per formula unit, formation energy -480 kcal/mol

### SbN2SO4F3
Space group P-1 (No. 2), 88 atoms in the conventional cell
Cell: a = 8.696 Å, b = 8.994 Å, c = 18.031 Å, α = 78.09 °, β = 89.83 °, γ = 89.97 °
Sb ×2 at 0.0844 0.2827 0.6111; neighbours 3 F at 1.84 Å, 3 O at 2.00–2.02 Å
Sb ×2 at 0.5857 0.2177 0.3891; neighbours 3 F at 1.84 Å, 3 O at 2.00–2.02 Å
Sb ×2 at 0.9176 0.3733 0.8893; neighbours 3 F at 1.84 Å, 3 O at 2.00–2.02 Å
Sb ×2 at 0.4162 0.1258 0.1111; neighbours 3 F at 1.84 Å, 3 O at 2.00–2.02 Å
S ×2 at 0.3206 0.1159 0.5193; neighbours 4 O at 1.40–1.51 Å
S ×2 at 0.8210 0.3841 0.4809; neighbours 4 O at 1.40–1.51 Å
S ×2 at 0.6785 0.1320 0.9800; neighbours 4 O at 1.40–1.51 Å
S ×2 at 0.1785 0.3677 0.0203; neighbours 4 O at 1.40–1.51 Å
N ×2 at 0.0772 0.9467 0.7907; neighbours 1 N at 1.10 Å
N ×2 at 0.5745 0.5511 0.2095; neighbours 1 N at 1.10 Å
N ×2 at 0.8900 0.7006 0.7163; neighbours 1 N at 1.10 Å
N ×2 at 0.3911 0.7991 0.2842; neighbours 1 N at 1.10 Å
N ×2 at 0.4302 0.8028 0.3416; neighbours 1 N at 1.10 Å
N ×2 at 0.9288 0.6979 0.6586; neighbours 1 N at 1.10 Å
N ×2 at 0.5738 0.6508 0.1627; neighbours 1 N at 1.10 Å
N ×2 at 0.0770 0.8470 0.8375; neighbours 1 N at 1.10 Å
O ×2 at 0.3453 0.9988 0.5911; neighbours 1 S at 1.51 Å, 1 Sb at 2.00 Å
O ×2 at 0.8465 0.5008 0.4090; neighbours 1 S at 1.51 Å, 1 Sb at 2.00 Å
O ×2 at 0.6523 0.0750 0.9080; neighbours 1 S at 1.51 Å, 1 Sb at 2.00 Å
O ×2 at 0.1514 0.4256 0.0920; neighbours 1 S at 1.51 Å, 1 Sb at 2.00 Å
O ×2 at 0.4805 0.8450 0.9913; neighbours 1 S at 1.50 Å, 1 Sb at 2.02 Å
O ×2 at 0.9802 0.6550 0.0084; neighbours 1 S at 1.50 Å, 1 Sb at 2.02 Å
O ×2 at 0.5201 0.8384 0.5091; neighbours 1 S at 1.50 Å, 1 Sb at 2.02 Å
O ×2 at 0.0201 0.6617 0.4907; neighbours 1 S at 1.50 Å, 1 Sb at 2.02 Å
O ×2 at 0.2663 0.2527 0.5473; neighbours 1 S at 1.50 Å, 1 Sb at 2.00 Å
O ×2 at 0.7667 0.2471 0.4531; neighbours 1 S at 1.50 Å, 1 Sb at 2.00 Å
O ×2 at 0.7336 0.2918 0.9522; neighbours 1 S at 1.50 Å, 1 Sb at 2.01 Å
O ×2 at 0.2327 0.2078 0.0485; neighbours 1 S at 1.50 Å, 1 Sb at 2.01 Å
O ×2 at 0.2247 0.9600 0.9677; neighbours 1 S at 1.40 Å
O ×2 at 0.7237 0.5412 0.0322; neighbours 1 S at 1.40 Å
O ×2 at 0.7762 0.9312 0.5335; neighbours 1 S at 1.40 Å
O ×2 at 0.2763 0.5681 0.4663; neighbours 1 S at 1.40 Å
F ×2 at 0.2102 0.2489 0.6948; neighbours 1 Sb at 1.84 Å
F ×2 at 0.7127 0.2520 0.3055; neighbours 1 Sb at 1.84 Å
F ×2 at 0.7931 0.4044 0.8053; neighbours 1 Sb at 1.84 Å
F ×2 at 0.2909 0.0939 0.1952; neighbours 1 Sb at 1.84 Å
F ×2 at 0.9157 0.3358 0.6618; neighbours 1 Sb at 1.84 Å
F ×2 at 0.4177 0.1651 0.3383; neighbours 1 Sb at 1.84 Å
F ×2 at 0.0876 0.4656 0.8388; neighbours 1 Sb at 1.84 Å
F ×2 at 0.5859 0.0333 0.1614; neighbours 1 Sb at 1.84 Å
F ×2 at 0.0247 0.0836 0.6169; neighbours 1 Sb at 1.85 Å
F ×2 at 0.5260 0.4167 0.3837; neighbours 1 Sb at 1.85 Å
F ×2 at 0.9762 0.1782 0.8842; neighbours 1 Sb at 1.85 Å
F ×2 at 0.4745 0.3207 0.1166; neighbours 1 Sb at 1.85 Å
Volume 172.5 Å³ per formula unit, formation energy -370 kcal/mol

---

Crystal structures of FeN2F5 (±7 meV/atom)

a) Pca2_1, 141.8 Å³ per formula unit, relative energy 624 meV/atom; a = 15.350 Å, b = 7.008 Å, c = 10.549 Å
   Fe: 4 F at 1.75–1.91 Å
   N: 0 to 2 F at 1.32–1.36 Å
   F: 0 to 2 Fe at 1.75–1.91 Å, 0 to 1 N at 1.32–1.36 Å

b) P1, 125.0 Å³ per formula unit, relative energy 0 meV/atom; a = 6.129 Å, b = 6.144 Å, c = 13.579 Å, α = 78.9 °, β = 85.3 °, γ = 89.8 °
   Fe: 6 F at 1.69–2.04 Å
   N: 1 N at 1.10–1.19 Å, 0 to 2 F at 1.32–1.34 Å
   F: 0 to 2 Fe at 1.69–2.04 Å, 0 to 1 N at 1.32–1.34 Å

---

Crystal structures of FeN3F6 (±6 kJ/mol)

1) R3, 159.8 Å³ per formula unit, energy above the lowest 507.2 kJ/mol; a = 6.967 Å, c = 11.418 Å
   Fe: 1 N at 1.54 Å, 3 F at 1.74 Å
   N: 0 to 3 F at 1.38 Å, 0 to 1 Fe at 1.54 Å
   F: 0 to 1 Fe at 1.74 Å, 0 to 1 N at 1.38 Å
2) P1, 138.8 Å³ per formula unit, energy above the lowest 0.0 kJ/mol; a = 3.734 Å, b = 5.891 Å, c = 6.837 Å, α = 109.6 °, β = 93.2 °, γ = 99.5 °
   Fe: 4 F at 1.77–1.94 Å
   N: 0 to 1 N at 1.22 Å, 1 F at 1.29–1.37 Å
   F: 0 to 2 Fe at 1.77–1.94 Å, 0 to 1 N at 1.29–1.37 Å

---

Crystal structures of SiN2F6

1) P1, 131.8 Å³ per formula unit, relative energy 0.0 kJ/mol; a = 4.501 Å, b = 4.647 Å, c = 7.077 Å, α = 83.2 °, β = 84.1 °, γ = 64.0 °
   Si: 4 F at 1.55 Å
   N: 1 N at 1.23 Å, 1 F at 1.38 Å
   F: 0 to 1 Si at 1.55 Å, 0 to 1 N at 1.38 Å
2) C2, 153.2 Å³ per formula unit, relative energy 406.2 kJ/mol; a = 13.135 Å, b = 4.371 Å, c = 5.863 Å, β = 114.4 °
   Si: 4 F at 1.55 Å
   N: 1 F at 1.32 Å
   F: 0 to 1 Si at 1.55 Å, 0 to 1 N at 1.32 Å
3) P1, 176.4 Å³ per formula unit, relative energy 413.7 kJ/mol; a = 5.847 Å, b = 5.868 Å, c = 5.916 Å, α = 60.4 °, β = 88.7 °, γ = 89.9 °
   Si: 4 F at 1.55 Å
   N: 1 F at 1.32 Å
   F: 0 to 1 Si at 1.55 Å, 0 to 1 N at 1.32 Å

---

Crystal structures of Fe3N (±3 kJ/mol)

A) P312, 40.4 Å³ per formula unit, energy above the lowest 0.4 kJ/mol; a = 4.644 Å, c = 17.293 Å
   Fe: 2 N at 1.90 Å, 5 to 6 Fe at 2.62–2.65 Å
   N: 6 Fe at 1.90 Å
B) P6_322, 40.4 Å³ per formula unit, energy above the lowest 0.0 kJ/mol; a = 4.643 Å, c = 4.323 Å
   Fe: 2 N at 1.90 Å, 6 Fe at 2.62–2.64 Å
   N: 6 Fe at 1.90 Å
C) P2_1/c, 39.7 Å³ per formula unit, energy above the lowest 41.2 kJ/mol; a = 4.677 Å, b = 4.949 Å, c = 7.761 Å, β = 117.8 °
   Fe: 2 to 3 N at 1.95–2.07 Å, 7 to 9 Fe at 2.45–2.66 Å
   N: 7 Fe at 1.95–2.07 Å

---

Relaxed crystal structures (±0.05 eV/atom)

### Mn5FeN4
Space group P2_1/m (No. 11), 20 atoms in the conventional cell
Cell: a = 4.793 Å, b = 5.916 Å, c = 7.387 Å, β = 96.53 °
Mn ×4 at 0.7388 0.5122 0.4038
Mn ×4 at 0.7537 0.5216 0.0447
Mn ×2 at 0.2109 0.7500 0.2637
Fe ×2 at 0.2032 0.2500 0.2681
N ×4 at 0.4569 0.0084 0.1994
N ×2 at 0.0083 0.7500 0.5131
N ×2 at 0.0250 0.7500 0.9852
Volume 104.0 Å³ per formula unit, formation energy -0.166 eV/atom

### Li3CrV3O8
Space group Cm (No. 8), 30 atoms in the conventional cell
Cell: a = 11.926 Å, b = 4.001 Å, c = 6.412 Å, β = 106.79 °
Li ×2 at 0.0578 0.0000 0.3641
Li ×2 at 0.1690 0.0000 0.0039
Li ×2 at 0.4411 0.5000 0.6414
V ×2 at 0.1081 0.5000 0.7043
V ×2 at 0.2873 0.0000 0.6839
V ×2 at 0.3926 0.0000 0.2799
Cr ×2 at 0.2156 0.5000 0.3124
O ×2 at 0.1535 0.5000 0.0053
O ×2 at 0.0605 0.5000 0.3605
O ×2 at 0.1185 0.0000 0.6891
O ×2 at 0.2700 0.5000 0.6471
O ×2 at 0.2299 0.0000 0.3354
O ×2 at 0.3848 0.5000 0.3234
O ×2 at 0.4375 0.0000 0.6351
O ×2 at 0.3450 0.0000 0.0065
Volume 146.4 Å³ per formula unit, formation energy -2.420 eV/atom

### Sr2BeEuO5
Space group Pnma (No. 62), 36 atoms in the conventional cell
Cell: a = 9.501 Å, b = 7.402 Å, c = 6.430 Å
Sr ×8 at 0.6715 0.5279 0.0771
Eu ×4 at 0.5307 0.7500 0.5783
Be ×4 at 0.8894 0.7500 0.3095
O ×8 at 0.9335 0.5644 0.1895
O ×4 at 0.7915 0.7500 0.8031
O ×4 at 0.9753 0.7500 0.5501
O ×4 at 0.7225 0.7500 0.3630
Volume 113.1 Å³ per formula unit, formation energy -2.982 eV/atom

### MnFeP
Space group Pnma (No. 62), 12 atoms in the conventional cell
Cell: a = 5.876 Å, b = 3.568 Å, c = 6.695 Å
Mn ×4 at 0.0259 0.2500 0.6749
Fe ×4 at 0.1508 0.2500 0.0633
P ×4 at 0.7750 0.2500 0.1242
Volume 35.1 Å³ per formula unit, formation energy -0.555 eV/atom

### Sm4Ge3O15
Space group P-1 (No. 2), 44 atoms in the conventional cell
Cell: a = 7.073 Å, b = 9.458 Å, c = 9.497 Å, α = 110.54 °, β = 91.47 °, γ = 90.82 °
Sm ×2 at 0.2783 0.4089 0.7127
Sm ×2 at 0.7288 0.3011 0.5916
Sm ×2 at 0.2659 0.0693 0.3442
Sm ×2 at 0.7449 0.6561 0.9224
Ge ×2 at 0.2488 0.7320 0.0372
Ge ×2 at 0.7604 0.9669 0.2688
Ge ×1 at 0.5000 0.0000 0.0000
Ge ×1 at 0.0000 0.0000 0.0000
O ×2 at 0.4485 0.7949 0.9667
O ×2 at 0.5563 0.0384 0.2089
O ×2 at 0.0463 0.7923 0.9644
O ×2 at 0.9617 0.0354 0.2051
O ×2 at 0.2469 0.2285 0.8143
O ×2 at 0.7426 0.1896 0.7676
O ×2 at 0.2544 0.5364 0.9748
O ×2 at 0.7769 0.0345 0.4640
O ×2 at 0.2535 0.0666 0.0667
O ×2 at 0.4320 0.5005 0.2593
O ×2 at 0.5667 0.7618 0.4778
O ×2 at 0.0448 0.5249 0.2346
O ×2 at 0.9462 0.7261 0.5169
O ×2 at 0.1990 0.4949 0.5073
O ×2 at 0.1017 0.3750 0.4095
Volume 297.3 Å³ per formula unit, formation energy -2.467 eV/atom

### Sr2VP3O12
Space group C2/c (No. 15), 72 atoms in the conventional cell
Cell: a = 10.812 Å, b = 12.045 Å, c = 8.963 Å, β = 127.06 °
Sr ×8 at 0.7125 0.9546 0.3189
V ×4 at 0.7500 0.2500 0.5000
P ×4 at 0.0000 0.9539 0.2500
P ×8 at 0.9359 0.6901 0.4451
O ×8 at 0.1268 0.8707 0.4047
O ×8 at 0.1183 0.6869 0.5486
O ×8 at 0.1366 0.6714 0.2678
O ×8 at 0.9221 0.0172 0.3128
O ×8 at 0.9114 0.5858 0.5199
O ×8 at 0.8806 0.7961 0.4678
Volume 232.9 Å³ per formula unit, formation energy -2.734 eV/atom

### Ag2Zn2Mo3O12
Space group P1 (No. 1), 38 atoms in the conventional cell
Cell: a = 6.990 Å, b = 8.708 Å, c = 10.315 Å, α = 107.39 °, β = 105.41 °, γ = 103.93 °
Zn ×1 at 0.8697 0.4616 0.1023
Zn ×1 at 0.1283 0.5385 0.8953
Zn ×1 at 0.4683 0.3009 0.4817
Zn ×1 at 0.5354 0.6988 0.5208
Ag ×1 at 0.8277 0.8420 0.3419
Ag ×1 at 0.1733 0.1642 0.6643
Ag ×1 at 0.4839 0.9981 0.9929
Ag ×1 at 0.9914 0.0277 0.0756
Mo ×1 at 0.2854 0.8358 0.2368
Mo ×1 at 0.7125 0.1624 0.7643
Mo ×1 at 0.9137 0.2526 0.3643
Mo ×1 at 0.0944 0.7501 0.6354
Mo ×1 at 0.6192 0.5910 0.8326
Mo ×1 at 0.3768 0.4066 0.1649
O ×1 at 0.3301 0.0555 0.3169
O ×1 at 0.6612 0.9441 0.6790
O ×1 at 0.0294 0.7264 0.2252
O ×1 at 0.9661 0.2740 0.7736
O ×1 at 0.1752 0.4815 0.0847
O ×1 at 0.8256 0.5233 0.9176
O ×1 at 0.7516 0.3061 0.4610
O ×1 at 0.2428 0.6779 0.5331
O ×1 at 0.6111 0.4999 0.1433
O ×1 at 0.3837 0.4931 0.8514
O ×1 at 0.2882 0.7912 0.0574
O ×1 at 0.7191 0.2075 0.9470
O ×1 at 0.9468 0.3757 0.2599
O ×1 at 0.0581 0.6327 0.7442
O ×1 at 0.2911 0.1842 0.0723
O ×1 at 0.6906 0.8111 0.9231
O ×1 at 0.8428 0.7337 0.5190
O ×1 at 0.1633 0.2738 0.4841
O ×1 at 0.7884 0.0356 0.2363
O ×1 at 0.2421 0.9656 0.7536
O ×1 at 0.4773 0.7799 0.3471
O ×1 at 0.5237 0.2244 0.6572
O ×1 at 0.4238 0.4458 0.3518
O ×1 at 0.5792 0.5524 0.6460
Volume 270.8 Å³ per formula unit, formation energy -1.684 eV/atom

### Rb2ZnN4
Space group P2_1/m (No. 11), 14 atoms in the conventional cell
Cell: a = 6.025 Å, b = 6.349 Å, c = 8.325 Å, β = 106.37 °
Rb ×2 at 0.1947 0.2500 0.9920
Rb ×2 at 0.8359 0.2500 0.3890
Zn ×2 at 0.6179 0.2500 0.7643
N ×4 at 0.7951 0.0141 0.7095
N ×2 at 0.6868 0.2500 0.0079
N ×2 at 0.2879 0.2500 0.6654
Volume 152.8 Å³ per formula unit, formation energy 1.654 eV/atom